Li8HfO6 polymorphs (computed, machine-learned potential, ±7 meV/atom)

A) R-3, 130.5 Å³ per formula unit, energy above the lowest 0 meV/atom; a = 5.434 Å, c = 15.304 Å
   Li (0.981, 0.625, 0.122): 4 O at 1.87–1.99 Å
   Li (0.333, 0.667, 0.011): 6 O at 2.13–2.38 Å
   Hf (0.667, 0.333, 0.333): 6 O at 2.10 Å
   O (0.983, 0.639, 0.252): 6 Li at 1.87–2.38 Å, 1 Hf at 2.10 Å

B) P6_3cm, 147.4 Å³ per formula unit, energy above the lowest 90 meV/atom; a = 5.640 Å, c = 10.697 Å
   Li (0.680, 0.680, 0.268): 4 O at 1.93–2.03 Å
   Li (0.584, 0.584, 0.627): 4 O at 1.93–2.42 Å
   Li (0.667, 0.333, 0.905): 4 O at 1.94–2.05 Å
   Hf (0.000, 0.000, 0.496): 4 O at 1.94–1.97 Å
   O (0.668, 0.668, 0.449): 4 Li at 1.93–1.96 Å, 1 Hf at 1.94 Å
   O (0.667, 0.333, 0.713): 7 Li at 1.93–2.05 Å
   O (0.000, 0.000, 0.681): 1 Hf at 1.97 Å, 6 Li at 2.03–2.42 Å

Li8Mn3Fe5B8O24 polymorphs (±30 kJ/mol)

a) P1, 465.2 Å³ per formula unit, energy above the lowest 0.0 kJ/mol
   Li: 4 O at 1.85–2.04 Å
   Mn: 5 O at 2.05–2.25 Å
   Fe: 5 O at 1.96–2.23 Å
   B: 3 O at 1.37–1.39 Å
   O: 1 B at 1.37–1.39 Å, 1 to 2 Li at 1.85–2.04 Å, 0 to 2 Fe at 1.96–2.23 Å, 0 to 2 Mn at 2.05–2.25 Å

b) P1, 472.3 Å³ per formula unit, energy above the lowest 21.2 kJ/mol
   Li: 4 O at 1.88–2.03 Å
   Mn: 5 O at 2.05–2.31 Å
   Fe: 5 O at 1.96–2.34 Å
   B: 3 O at 1.36–1.39 Å
   O: 1 B at 1.36–1.39 Å, 1 to 2 Li at 1.88–2.03 Å, 0 to 2 Fe at 1.96–2.34 Å, 0 to 2 Mn at 2.05–2.31 Å

Li8Mn3VP6O24 polymorphs (±7 meV/atom)

a) P1, 467.7 Å³ per formula unit, energy above the lowest 0 meV/atom
   Li: 3 to 4 O at 1.85–2.43 Å
   Mn: 6 O at 1.90–2.29 Å
   V: 6 O at 1.94–2.08 Å
   P: 4 O at 1.49–1.58 Å
   O: 1 P at 1.49–1.58 Å, 0 to 2 Li at 1.85–2.43 Å, 0 to 1 Mn at 1.90–2.29 Å, 0 to 1 V at 1.94–2.08 Å
b) P1, 464.4 Å³ per formula unit, energy above the lowest 2 meV/atom
   Li: 3 to 4 O at 1.89–2.31 Å
   Mn: 6 O at 1.89–2.32 Å
   V: 6 O at 1.90–2.11 Å
   P: 4 O at 1.48–1.58 Å
   O: 1 P at 1.48–1.58 Å, 0 to 2 Li at 1.89–2.31 Å, 0 to 1 Mn at 1.89–2.32 Å, 0 to 1 V at 1.90–2.11 Å